Crystal structures (calculated, ±0.05 eV per atom)

### ZrH6O3F4
Space group P2_1/c (No. 14), 56 atoms in the conventional cell
Cell: a = 6.742 Å, b = 10.353 Å, c = 7.707 Å, β = 101.07 °
Zr ×4 at 0.2576 0.9574 0.5380; neighbours 6 F at 2.02–2.15 Å, 2 O at 2.20 Å
H ×4 at 0.3962 0.3807 0.6138; neighbours 1 O at 0.97 Å
H ×4 at 0.1876 0.4306 0.6262; neighbours 1 O at 0.97 Å
H ×4 at 0.2300 0.2156 0.6617; neighbours 1 O at 0.98 Å
H ×4 at 0.2353 0.1273 0.8348; neighbours 1 O at 0.98 Å
H ×4 at 0.2626 0.6967 0.4279; neighbours 1 O at 0.98 Å
H ×4 at 0.2244 0.6926 0.6238; neighbours 1 O at 0.98 Å
O ×4 at 0.2534 0.3667 0.5653; neighbours 2 H at 0.97 Å
O ×4 at 0.2392 0.1271 0.7084; neighbours 2 H at 0.98 Å, 1 Zr at 2.21 Å
O ×4 at 0.2142 0.7470 0.5186; neighbours 2 H at 0.98 Å, 1 Zr at 2.20 Å
F ×4 at 0.9742 0.9212 0.6073; neighbours 2 Zr at 2.11–2.15 Å
F ×4 at 0.5634 0.8961 0.5464; neighbours 2 Zr at 2.12–2.15 Å
F ×4 at 0.2389 0.9100 0.2814; neighbours 1 Zr at 2.02 Å
F ×4 at 0.3516 0.8966 0.7917; neighbours 1 Zr at 2.04 Å
Volume 132.0 Å³ per formula unit, formation energy -30.10 eV per formula unit

### Li3Co3OF7
Space group R3m (No. 160), 42 atoms in the conventional cell
Cell: a = 6.002 Å, c = 14.374 Å
Li ×3 at 0.0000 0.0000 0.0002; neighbours 4 F at 1.93–1.97 Å
Li ×3 at 0.0000 0.0000 0.2559; neighbours 1 O at 1.86 Å, 3 F at 1.94 Å
Li ×3 at 0.0000 0.0000 0.6241; neighbours 6 F at 2.01–2.05 Å
Co ×9 at 0.1596 0.8404 0.4541; neighbours 1 O at 1.93 Å, 5 F at 2.06–2.11 Å
O ×3 at 0.0000 0.0000 0.3856; neighbours 1 Li at 1.86 Å, 3 Co at 1.93 Å
F ×3 at 0.0000 0.0000 0.8630; neighbours 1 Li at 1.97 Å, 3 Co at 2.11 Å
F ×9 at 0.3156 0.1578 0.5430; neighbours 2 Li at 1.94–2.01 Å, 2 Co at 2.09 Å
F ×9 at 0.1579 0.3157 0.7100; neighbours 2 Li at 1.93–2.05 Å, 2 Co at 2.06 Å
Volume 149.5 Å³ per formula unit, formation energy -34.77 eV per formula unit
Same arrangement of atoms: Li3Ni3OF7, Li3Mn3OF7

### Ho6Co2Sn
Space group Immm (No. 71), 36 atoms in the conventional cell
Cell: a = 9.227 Å, b = 9.459 Å, c = 9.939 Å
Ho ×8 at 0.0000 0.7069 0.2373; neighbours 2 Co at 2.69–3.14 Å, 2 Sn at 3.06–3.26 Å, 12 Ho at 3.34–4.72 Å
Ho ×8 at 0.2849 0.6855 0.0000; neighbours 3 Co at 2.88–3.02 Å, 2 Sn at 3.16–3.58 Å, 10 Ho at 3.43–3.97 Å
Ho ×8 at 0.3103 0.5000 0.3242; neighbours 3 Co at 2.72–2.88 Å, 10 Ho at 3.34–3.68 Å, 1 Sn at 3.35 Å
Co ×4 at 0.5000 0.3436 0.5000; neighbours 8 Ho at 2.69–3.02 Å, 1 Co at 2.96 Å, 1 Sn at 3.25 Å
Co ×4 at 0.5000 0.5000 0.1149; neighbours 1 Co at 2.28 Å, 8 Ho at 2.72–3.14 Å
Sn ×2 at 0.5000 0.0000 0.0000; neighbours 12 Ho at 3.26–3.58 Å
Sn ×2 at 0.5000 0.0000 0.5000; neighbours 8 Ho at 3.06–3.16 Å, 2 Co at 3.25 Å
Volume 216.9 Å³ per formula unit, formation energy -3.34 eV per formula unit

### Na10Al6Ta2Si7S5O48
Space group P1 (No. 1), 234 atoms in the conventional cell
Cell: a = 8.611 Å, b = 14.977 Å, c = 21.548 Å, α = 90.87 °, β = 90.17 °, γ = 90.13 °
Na: neighbours 5 to 8 O at 2.17–3.04 Å
Ta: neighbours 6 O at 1.83–2.24 Å
Al: neighbours 4 to 6 O at 1.73–2.29 Å
Si: neighbours 4 O at 1.57–1.70 Å
S: neighbours 4 O at 1.43–1.52 Å
O: neighbours 0 to 1 Si at 1.57–1.70 Å, 0 to 1 Al at 1.73–2.29 Å, 0 to 3 Na at 2.17–3.04 Å, 0 to 1 S at 1.43–1.52 Å, 0 to 1 Ta at 1.83–2.24 Å
Volume 926.2 Å³ per formula unit, formation energy -204.97 eV per formula unit